Mixtures of solids and their lowest-energy products at 0 K (computed, machine-learned potential)

Tm2Te3 + Pb: no products of lower energy found

6 P2S3 + 2 Y2S3 = P4S3 + P4S5 + 4 YPS4
Formation energies (kcal/mol): P2S3 -24.3; Y2S3 -280.9; P4S3 -25.4; P4S5 -41.3; YPS4 -172.5.
ΔE = 1×(-25.4) + 1×(-41.3) + 4×(-172.5) − 6×(-24.3) − 2×(-280.9) ≈ -49 ± 20 kcal/mol

BeO + TiO2: no products of lower energy found

OsTe2 + Li2Te: no products of lower energy found

SmN + Mn3N2: no products of lower energy found

LuBr3 + Zn: no products of lower energy found

BiI3 + Y = Bi + YI3
Formation energies (kcal/mol): BiI3 -37; Y 0; Bi 0; YI3 -151.
ΔE = 1×(0) + 1×(-151) − 1×(-37) − 1×(0) = -114 ± 2 kcal/mol

FeCl2 + Cd = Fe + CdCl2
Formation energies (kcal/mol): FeCl2 -82.5; Cd 0.0; Fe 0.0; CdCl2 -94.2.
ΔE = 1×(0.0) + 1×(-94.2) − 1×(-82.5) − 1×(0.0) ≈ -12 ± 1.8 kcal/mol

Y2S3 + 2 Gd = Y + 2 GdS + YS
Formation energies (kcal/mol): Y2S3 -281; Gd 0; Y 0; GdS -106; YS -105.
ΔE = 1×(0) + 2×(-106) + 1×(-105) − 1×(-281) − 2×(0) = -36 ± 6 kcal/mol

BCl3 + CdCl2: no products of lower energy found

Tm2Te3 + Sc2Te3: no products of lower energy found
3 Nb2O5 + 10 Tm = 6 Nb + 5 Tm2O3   -895 ± 14 kcal/mol
OsCl4 + BaCl2: no products of lower energy found
8 ZrI4 + 3 Nb = Nb3I8 + 8 ZrI3   -20 ± 18 kcal/mol

Tm2Te3 + MnTe: no products of lower energy found

13 SnS2 + 13 Ru → 10 RuS2 + Ru3Sn7 + 6 SnS
Formation energies (eV): SnS2 -1.5451; Ru 0.0000; RuS2 -2.0997; Ru3Sn7 -2.5107; SnS -1.0616.
ΔE = 10×(-2.0997) + 1×(-2.5107) + 6×(-1.0616) − 13×(-1.5451) − 13×(0.0000) ≈ -9.79 ± 1.4 eV

Bi2Te3 + Sm2Te3 → 2 BiTe + 2 SmTe2
Formation energies (eV): Bi2Te3 -0.86; Sm2Te3 -8.41; BiTe -0.31; SmTe2 -4.36.
ΔE = 2×(-0.31) + 2×(-4.36) − 1×(-0.86) − 1×(-8.41) = -0.07 ± 0.3 eV

Crystal structures of TmCu3Te3 (±1.1 kcal/mol)

1) Pnnm, 164.2 Å³ per formula unit, relative energy 0.0 kcal/mol; a = 6.846 Å, b = 7.581 Å, c = 12.658 Å
   Tm (0.000, 0.500, 0.335): 6 Cu at 2.93–3.46 Å, 6 Te at 3.00–3.05 Å, 1 Tm at 4.17 Å
   Cu (0.125, 0.869, 0.328): 4 Te at 2.57–2.70 Å, 1 Cu at 2.61 Å, 2 Tm at 2.93–3.44 Å
   Cu (0.377, 0.369, 0.500): 1 Cu at 2.61 Å, 4 Te at 2.61–2.64 Å, 2 Tm at 3.46 Å
   Te (0.735, 0.816, 0.337): 4 Cu at 2.57–2.70 Å, 2 Tm at 3.00–3.05 Å
   Te (0.743, 0.807, 0.000): 4 Cu at 2.62–2.68 Å, 2 Tm at 3.04 Å
2) R-3, 161.9 Å³ per formula unit, relative energy 4.0 kcal/mol; a = 7.356 Å, c = 20.736 Å
   Tm (0.333, 0.667, 0.003): 6 Te at 3.00 Å, 6 Cu at 3.46–3.63 Å, 3 Tm at 4.25 Å
   Cu (0.636, 0.988, 0.127): 4 Te at 2.59–2.71 Å, 3 Cu at 2.83–3.22 Å, 2 Tm at 3.46–3.63 Å
   Te (0.347, 0.328, 0.253): 4 Cu at 2.59–2.71 Å, 2 Tm at 3.00 Å

Mixtures of solids and their lowest-energy products at 0 K

Tm2Te3 + 3 Ba = 2 Tm + 3 BaTe   -104 ± 7 kcal/mol
4 NdBr3 + 3 Tb = Nd4Br9 + 3 TbBr   -8 ± 9 kcal/mol
MoF6 + 2 Pr = Mo + 2 PrF3   -424 ± 4 kcal/mol
CrI3 + GaI3: no products of lower energy found

Tm2Te3 + Ir: no products of lower energy found

2 RhI3 + 5 Sn = 3 SnI2 + 2 RhSn
Formation energies (kJ/mol): RhI3 -129; Sn 0; SnI2 -150; RhSn -106.
ΔE = 3×(-150) + 2×(-106) − 2×(-129) − 5×(0) = -404 ± 20 kJ/mol

2 UN2 + 3 Cr = Cr2N + CrU2N3
Formation energies (kJ/mol): UN2 -398; Cr 0; Cr2N -118; CrU2N3 -760.
ΔE = 1×(-118) + 1×(-760) − 2×(-398) − 3×(0) = -82 ± 70 kJ/mol

5 Bi2Se3 + 15 La2Se3 = 6 Bi + Bi4Se3 + 3 La10Se19
Formation energies (kJ/mol): Bi2Se3 -147.5; La2Se3 -1111.0; Bi 0.0; Bi4Se3 -160.1; La10Se19 -5777.5.
ΔE = 6×(0.0) + 1×(-160.1) + 3×(-5777.5) − 5×(-147.5) − 15×(-1111.0) ≈ -90 ± 150 kJ/mol

ThI4 + MgI2: no products of lower energy found

3 TlBr + Pr = 3 Tl + PrBr3
Formation energies (kJ/mol): TlBr -165.2; Pr 0.0; Tl 0.0; PrBr3 -847.8.
ΔE = 3×(0.0) + 1×(-847.8) − 3×(-165.2) − 1×(0.0) ≈ -352 ± 13 kJ/mol

OsSe2 + CdSe: no products of lower energy found

MgBr2 + TmBr3: no products of lower energy found